Crystal structures (computed, ±0.03 eV/atom)

### Na4AlGaSiP2O12
Space group P1 (No. 1), 126 atoms in the conventional cell
Cell: a = 8.682 Å, b = 8.685 Å, c = 21.052 Å, α = 90.03 °, β = 90.02 °, γ = 119.95 °
Na: neighbours 6 to 9 O at 2.30–3.05 Å
Al: neighbours 6 O at 1.80–2.07 Å
Ga: neighbours 6 O at 1.85–2.11 Å
Si: neighbours 4 O at 1.61–1.64 Å
P: neighbours 4 O at 1.52–1.54 Å
O: neighbours 0 to 1 P at 1.52–1.54 Å, 0 to 1 Ga at 1.85–2.11 Å, 2 to 3 Na at 2.30–3.05 Å, 0 to 1 Si at 1.61–1.64 Å, 0 to 1 Al at 1.80–2.07 Å
Volume 229.2 Å³ per formula unit, formation energy -2.700 eV/atom

---

### NaAl12GaS4O66
Space group P1 (No. 1), 84 atoms in the conventional cell
Cell: a = 10.327 Å, b = 10.497 Å, c = 11.379 Å, α = 95.72 °, β = 111.41 °, γ = 118.97 °
Na: neighbours 8 O at 2.26–3.02 Å
Al: neighbours 5 to 6 O at 1.73–2.14 Å
Ga: neighbours 4 O at 1.81–1.91 Å
S: neighbours 4 O at 1.40–1.82 Å
O: neighbours 0 to 2 O at 1.18–1.53 Å, 0 to 3 Al at 1.73–2.14 Å, 0 to 1 Ga at 1.81–1.91 Å, 0 to 1 Na at 2.26–3.02 Å, 0 to 1 S at 1.40–1.82 Å
Volume 945.0 Å³ per formula unit, formation energy -1.160 eV/atom

---

### Na14Al4Ga4Si7S5O48
Space group P1 (No. 1), 246 atoms in the conventional cell
Cell: a = 8.721 Å, b = 15.026 Å, c = 21.310 Å, α = 89.49 °, β = 89.71 °, γ = 89.87 °
Na: neighbours 6 to 9 O at 2.24–3.03 Å
Al: neighbours 5 to 6 O at 1.74–2.33 Å
Ga: neighbours 5 to 6 O at 1.81–2.32 Å
Si: neighbours 4 O at 1.60–1.67 Å
S: neighbours 4 O at 1.44–1.50 Å
O: neighbours 0 to 1 Si at 1.60–1.67 Å, 0 to 1 Ga at 1.81–2.32 Å, 0 to 4 Na at 2.24–3.03 Å, 0 to 1 S at 1.44–1.50 Å, 0 to 1 Al at 1.74–2.33 Å
Volume 930.7 Å³ per formula unit, formation energy -2.469 eV/atom

---

### Na2AlGaSiS2O12
Space group P1 (No. 1), 114 atoms in the conventional cell
Cell: a = 8.431 Å, b = 8.506 Å, c = 21.464 Å, α = 89.95 °, β = 89.58 °, γ = 60.34 °
Na: neighbours 6 to 8 O at 2.22–3.05 Å
Al: neighbours 5 to 6 O at 1.71–2.25 Å
Ga: neighbours 5 to 6 O at 1.77–2.24 Å
Si: neighbours 4 O at 1.59–1.65 Å
S: neighbours 4 O at 1.45–1.50 Å
O: neighbours 0 to 1 S at 1.45–1.50 Å, 0 to 1 Ga at 1.77–2.24 Å, 0 to 3 Na at 2.22–3.05 Å, 0 to 1 Si at 1.59–1.65 Å, 0 to 1 Al at 1.71–2.25 Å
Volume 222.9 Å³ per formula unit, formation energy -2.276 eV/atom


Crystal structures (±0.05 eV/atom)

Na10Al4Ga4Si5S7O48
Space group P1 (No. 1), 234 atoms in the conventional cell
Cell: a = 8.570 Å, b = 14.848 Å, c = 21.513 Å, α = 92.35 °, β = 90.22 °, γ = 90.05 °
Na: neighbours 6 to 9 O at 2.16–3.05 Å
Al: neighbours 5 to 6 O at 1.70–2.29 Å
Ga: neighbours 5 to 6 O at 1.80–2.33 Å
Si: neighbours 4 O at 1.59–1.67 Å
S: neighbours 4 O at 1.44–1.50 Å
O: neighbours 0 to 1 S at 1.44–1.50 Å, 0 to 1 Al at 1.70–2.29 Å, 0 to 3 Na at 2.16–3.05 Å, 0 to 1 Ga at 1.80–2.33 Å, 0 to 1 Si at 1.59–1.67 Å
Volume 911.7 Å³ per formula unit, formation energy -2.337 eV/atom

---

Na2Al4Ga4SiS11O48
Space group P1 (No. 1), 210 atoms in the conventional cell
Cell: a = 8.117 Å, b = 14.059 Å, c = 21.664 Å, α = 90.03 °, β = 90.03 °, γ = 90.06 °
Na: neighbours 6 to 9 O at 2.21–3.03 Å
Al: neighbours 6 O at 1.69–2.00 Å
Ga: neighbours 6 O at 1.78–2.03 Å
Si: neighbours 4 O at 1.59–1.63 Å
S: neighbours 4 O at 1.44–1.49 Å
O: neighbours 0 to 1 S at 1.44–1.49 Å, 0 to 1 Ga at 1.78–2.03 Å, 0 to 1 Na at 2.21–3.03 Å, 0 to 1 Al at 1.69–2.00 Å, 0 to 1 Si at 1.59–1.63 Å
Volume 824.1 Å³ per formula unit, formation energy -2.033 eV/atom

---

Na2Al2Ga2SiS5O24
Space group P1 (No. 1), 108 atoms in the conventional cell
Cell: a = 8.199 Å, b = 8.205 Å, c = 21.601 Å, α = 89.99 °, β = 89.81 °, γ = 60.33 °
Na: neighbours 5 to 7 O at 2.20–2.84 Å
Al: neighbours 6 O at 1.71–2.11 Å
Ga: neighbours 6 O at 1.77–2.18 Å
Si: neighbours 4 O at 1.59–1.64 Å
S: neighbours 4 O at 1.43–1.49 Å
O: neighbours 0 to 1 Si at 1.59–1.64 Å, 0 to 1 Al at 1.71–2.11 Å, 0 to 1 S at 1.43–1.49 Å, 0 to 1 Ga at 1.77–2.18 Å, 0 to 1 Na at 2.20–2.84 Å
Volume 420.9 Å³ per formula unit, formation energy -2.120 eV/atom

---

Nb2Al3Ga3
Space group P-4m2 (No. 115), 8 atoms in the conventional cell
Cell: a = 3.805 Å, c = 8.598 Å
Nb ×2 at 0.5000 0.0000 0.7497; neighbours 6 Al at 2.69–2.87 Å, 6 Ga at 2.87 Å, 4 Nb at 3.81 Å
Al ×2 at 0.0000 0.5000 0.7524; neighbours 4 Nb at 2.69 Å, 6 Ga at 2.86–2.89 Å, 2 Al at 2.86 Å
Al ×1 at 0.5000 0.5000 0.0000; neighbours 4 Ga at 2.69 Å, 4 Al at 2.86 Å, 4 Nb at 2.87 Å
Ga ×1 at 0.0000 0.0000 0.5000; neighbours 4 Ga at 2.69 Å, 4 Nb at 2.87 Å, 4 Al at 2.89 Å
Ga ×1 at 0.0000 0.0000 0.0000; neighbours 8 Al at 2.69–2.86 Å, 4 Nb at 2.87 Å
Ga ×1 at 0.5000 0.5000 0.5000; neighbours 4 Ga at 2.69 Å, 4 Nb at 2.87 Å, 4 Al at 2.89 Å
Volume 124.5 Å³ per formula unit, formation energy -0.420 eV/atom

---

Nd2Al3Ga
Space group R-3m (No. 166), 18 atoms in the conventional cell
Cell: a = 5.587 Å, c = 13.849 Å
Nd ×6 at 0.6667 0.3333 0.4579; neighbours 3 Ga at 3.28 Å, 9 Al at 3.28–3.31 Å, 4 Nd at 3.43–3.45 Å
Al ×9 at 0.3333 0.1667 0.6667; neighbours 4 Al at 2.79 Å, 2 Ga at 2.82 Å, 6 Nd at 3.28–3.31 Å
Ga ×3 at 0.0000 0.0000 0.5000; neighbours 6 Al at 2.82 Å, 6 Nd at 3.28 Å
Volume 124.8 Å³ per formula unit, formation energy -0.613 eV/atom

---

Nd2Al3Ga
Space group Pmm2 (No. 25), 6 atoms in the conventional cell
Cell: a = 3.719 Å, b = 4.511 Å, c = 7.815 Å
Nd ×1 at 0.0000 0.0000 0.0023; neighbours 2 Ga at 3.19 Å, 10 Al at 3.20–3.22 Å, 8 Nd at 3.72–4.54 Å
Nd ×1 at 0.0000 0.5000 0.4978; neighbours 8 Al at 3.18–3.21 Å, 4 Ga at 3.19 Å, 8 Nd at 3.72–4.54 Å
Al ×1 at 0.5000 0.5000 0.8326; neighbours 3 Al at 2.61 Å, 6 Nd at 3.21 Å
Al ×1 at 0.5000 0.5000 0.1675; neighbours 2 Ga at 2.60 Å, 1 Al at 2.62 Å, 6 Nd at 3.18 Å
Al ×1 at 0.5000 0.0000 0.6656; neighbours 1 Ga at 2.59 Å, 2 Al at 2.61 Å, 6 Nd at 3.20–3.22 Å
Ga ×1 at 0.5000 0.0000 0.3341; neighbours 3 Al at 2.59 Å, 6 Nd at 3.19 Å
Volume 131.1 Å³ per formula unit, formation energy -0.615 eV/atom